KPrEuWO6 polymorphs (calculated, machine-learned potential, ±7 meV/atom)

1) P4_2, 145.7 Å³ per formula unit, relative energy 0 meV/atom; a = 8.381 Å, c = 8.297 Å
   K: 12 O at 2.68–3.33 Å
   Pr: 6 O at 2.26–2.42 Å
   Eu: 8 O at 2.47–2.82 Å
   W: 6 O at 1.89–1.97 Å
   O: 1 W at 1.89–1.97 Å, 1 Pr at 2.26–2.42 Å, 1 to 2 Eu at 2.47–2.82 Å, 2 K at 2.68–3.33 Å

2) F-43m, 149.2 Å³ per formula unit, relative energy 47 meV/atom; a = 8.419 Å
   K: 12 O at 2.98 Å
   Pr: 6 O at 2.30 Å
   Eu: 12 O at 2.98 Å
   W: 6 O at 1.91 Å
   O: 1 W at 1.91 Å, 1 Pr at 2.30 Å, 2 K at 2.98 Å, 2 Eu at 2.98 Å

* * *

KPrP4O12 polymorphs

a) C2/c, 240.8 Å³ per formula unit, relative energy 2 meV/atom
   K: 10 O at 2.73–3.37 Å
   Pr: 8 O at 2.44–2.46 Å
   P: 4 O at 1.47–1.60 Å
   O: 1 to 2 P at 1.47–1.60 Å, 0 to 1 Pr at 2.44–2.46 Å, 0 to 1 K at 2.73–3.37 Å

b) P2_1, 244.0 Å³ per formula unit, relative energy 0 meV/atom
   K: 8 O at 2.77–3.11 Å
   Pr: 8 O at 2.38–2.51 Å
   P: 4 O at 1.48–1.60 Å
   O: 1 to 2 P at 1.48–1.60 Å, 0 to 1 Pr at 2.38–2.51 Å, 0 to 1 K at 2.77–3.11 Å